# Relaxed crystal structure (calculated, machine-learned potential, ±3 kJ/mol per atom)

### CaCo2Pb2La2Sb2O12
Space group P1 (No. 1), 21 atoms in the conventional cell
Cell: a = 5.663 Å, b = 5.791 Å, c = 9.149 Å, α = 96.09 °, β = 90.45 °, γ = 96.85 °
Ca ×1 at 0.4584 0.1778 0.4485; neighbours 6 O at 2.27–2.60 Å
La ×1 at 0.4358 0.6036 0.2109; neighbours 8 O at 2.30–3.30 Å
La ×1 at 0.0478 0.0899 0.7569; neighbours 9 O at 2.29–3.34 Å
Co ×1 at 0.5340 0.7329 0.5865; neighbours 5 O at 2.04–2.27 Å, 1 Pb at 2.60 Å
Co ×1 at 0.9965 0.5176 0.9942; neighbours 4 O at 1.92–2.43 Å
Sb ×1 at 0.4902 0.0241 0.9898; neighbours 6 O at 1.98–2.05 Å
Sb ×1 at 0.0071 0.5206 0.4974; neighbours 6 O at 1.98–2.03 Å
Pb ×1 at 0.6096 0.4789 0.7962; neighbours 7 O at 2.33–2.91 Å, 1 Co at 2.60 Å
Pb ×1 at 0.9663 0.0140 0.1946; neighbours 6 O at 2.32–3.00 Å
O ×1 at 0.8765 0.7294 0.6548; neighbours 1 Sb at 1.99 Å, 1 Co at 2.04 Å, 1 La at 2.29 Å, 1 Pb at 2.44 Å
O ×1 at 0.4985 0.0437 0.2084; neighbours 1 Sb at 1.99 Å, 1 Ca at 2.27 Å, 2 La at 2.53–3.30 Å, 2 Pb at 2.68–3.00 Å
O ×1 at 0.1464 0.3556 0.3248; neighbours 1 Sb at 1.98 Å, 1 Pb at 2.32 Å, 1 La at 2.37 Å, 1 Ca at 2.47 Å
O ×1 at 0.4665 0.9962 0.7724; neighbours 1 Sb at 1.98 Å, 1 Co at 2.23 Å, 2 La at 2.50–3.28 Å, 1 Pb at 2.80 Å
O ×1 at 0.8257 0.2366 0.5644; neighbours 1 Sb at 1.99 Å, 1 Ca at 2.30 Å, 1 La at 2.44 Å, 1 Pb at 2.79 Å
O ×1 at 0.6656 0.7510 0.0040; neighbours 1 Sb at 1.98 Å, 2 Pb at 2.33–2.65 Å, 1 Co at 2.43 Å, 1 La at 2.47 Å
O ×1 at 0.2440 0.7972 0.4570; neighbours 1 Sb at 2.03 Å, 1 Co at 2.11 Å, 1 Ca at 2.39 Å, 2 La at 2.70–3.34 Å
O ×1 at 0.3161 0.3023 0.9948; neighbours 1 Sb at 1.98 Å, 1 Co at 2.32 Å, 2 La at 2.53–2.74 Å, 1 Pb at 2.67 Å
O ×1 at 0.2661 0.4217 0.6186; neighbours 1 Sb at 2.00 Å, 1 Co at 2.26 Å, 1 Ca at 2.35 Å, 1 Pb at 2.49 Å, 1 La at 2.61 Å
O ×1 at 0.1784 0.8190 0.9940; neighbours 1 Co at 1.92 Å, 1 Sb at 2.01 Å, 1 Pb at 2.45 Å, 2 La at 2.92–2.95 Å
O ×1 at 0.7102 0.5599 0.3889; neighbours 1 Sb at 1.99 Å, 1 Co at 2.27 Å, 1 La at 2.30 Å, 1 Ca at 2.60 Å
O ×1 at 0.8225 0.2088 0.0012; neighbours 1 Co at 1.94 Å, 1 Sb at 2.05 Å, 2 Pb at 2.38–2.91 Å, 1 La at 2.65 Å
Volume 296.2 Å³ per formula unit, formation energy -3997 kJ/mol


# Relaxed crystal structures (±1.2 kcal/mol per atom)

### CuEu2Te2S2O14
Space group P-1 (No. 2), 21 atoms in the conventional cell
Cell: a = 5.174 Å, b = 7.886 Å, c = 8.164 Å, α = 62.14 °, β = 74.06 °, γ = 85.15 °
Eu ×2; neighbours 8 O at 2.32–2.53 Å
Cu ×1; neighbours 6 O at 1.94–2.29 Å
Te ×2; neighbours 3 O at 1.88–1.91 Å
S ×2; neighbours 4 O at 1.45–1.50 Å
O ×2; neighbours 1 S at 1.48 Å, 1 Eu at 2.47 Å
O ×2; neighbours 1 S at 1.45 Å, 1 Cu at 2.29 Å
O ×2; neighbours 1 S at 1.47 Å, 1 Eu at 2.36 Å
O ×2; neighbours 1 S at 1.50 Å, 2 Eu at 2.44–2.53 Å
O ×2; neighbours 1 Te at 1.88 Å, 2 Eu at 2.35–2.37 Å
O ×2; neighbours 1 Te at 1.88 Å, 1 Cu at 2.03 Å, 1 Eu at 2.32 Å
O ×2; neighbours 1 Te at 1.91 Å, 1 Cu at 1.94 Å, 1 Eu at 2.52 Å
Volume 282.8 Å³ per formula unit, formation energy -958 kcal/mol

### LaRhSn
Space group P-62m (No. 189), 9 atoms in the conventional cell
Cell: a = 7.490 Å, c = 4.161 Å
La ×3; neighbours 5 Rh at 3.07–3.12 Å, 6 Sn at 3.28–3.42 Å, 6 La at 3.90–4.16 Å
Sn ×3; neighbours 4 Rh at 2.77–2.88 Å, 2 Sn at 3.18 Å, 6 La at 3.28–3.42 Å
Rh ×2; neighbours 3 Sn at 2.88 Å, 6 La at 3.07 Å
Rh ×1; neighbours 6 Sn at 2.77 Å, 3 La at 3.12 Å
Volume 67.4 Å³ per formula unit, formation energy -64 kcal/mol

### CrOF
Space group P2_1/c (No. 14), 12 atoms in the conventional cell
Cell: a = 5.014 Å, b = 4.468 Å, c = 5.493 Å, β = 91.22 °
Cr ×4; neighbours 3 O at 1.88 Å, 3 F at 2.04–2.06 Å
O ×4; neighbours 3 Cr at 1.88 Å
F ×4; neighbours 3 Cr at 2.04–2.06 Å
Volume 30.8 Å³ per formula unit, formation energy -177 kcal/mol

### ZnN6O16
Space group P1 (No. 1), 46 atoms in the conventional cell
Cell: a = 5.561 Å, b = 9.859 Å, c = 13.145 Å, α = 70.94 °, β = 89.41 °, γ = 85.85 °
Zn ×1; neighbours 2 N at 2.00–2.02 Å, 3 O at 2.01–2.24 Å
Zn ×1; neighbours 2 N at 1.97–2.04 Å, 2 O at 1.98–2.07 Å
N ×1; neighbours 2 N at 1.38 Å, 1 Zn at 2.00 Å
N ×1; neighbours 2 N at 1.36–1.41 Å, 1 Zn at 2.04 Å
N ×1; neighbours 2 N at 1.34–1.42 Å, 1 Zn at 2.02 Å
N ×1; neighbours 2 N at 1.33–1.44 Å, 1 Zn at 1.97 Å
N ×1; neighbours 2 O at 1.21 Å, 1 N at 1.39 Å
N ×1; neighbours 2 O at 1.21 Å, 1 N at 1.41 Å
N ×1; neighbours 2 O at 1.21–1.26 Å, 1 N at 1.34 Å
N ×1; neighbours 2 O at 1.22–1.26 Å, 1 N at 1.33 Å
N ×1; neighbours 2 O at 1.20–1.26 Å, 1 N at 1.38 Å
N ×1; neighbours 2 O at 1.20–1.27 Å, 1 N at 1.36 Å
N ×1; neighbours 2 O at 1.19–1.24 Å, 1 N at 1.42 Å
N ×1; neighbours 2 O at 1.20–1.22 Å, 1 N at 1.44 Å
O ×1; neighbours 1 O at 1.21 Å
O ×1; neighbours 1 O at 1.21 Å
O ×1; neighbours 1 O at 1.21 Å
O ×1; neighbours 1 O at 1.21 Å
O ×1; neighbours 1 O at 1.21 Å
O ×1; neighbours 1 O at 1.21 Å
O ×1; neighbours 1 O at 1.21 Å
O ×1; neighbours 1 O at 1.21 Å
O ×1; neighbours 1 O at 1.21 Å
O ×1; neighbours 1 O at 1.21 Å
O ×1; neighbours 1 O at 1.21 Å
O ×1; neighbours 1 O at 1.21 Å
O ×1; neighbours 1 O at 1.21 Å
O ×1; neighbours 1 O at 1.21 Å
O ×1; neighbours 1 O at 1.21 Å
O ×1; neighbours 1 O at 1.21 Å
O ×1; neighbours 1 N at 1.22 Å
O ×1; neighbours 1 N at 1.21 Å
O ×1; neighbours 1 N at 1.21 Å
O ×1; neighbours 1 N at 1.22 Å
O ×1; neighbours 1 N at 1.21 Å
O ×1; neighbours 1 N at 1.22 Å
O ×1; neighbours 1 N at 1.26 Å, 1 Zn at 2.01 Å
O ×1; neighbours 1 N at 1.26 Å, 1 Zn at 1.98 Å
O ×1; neighbours 1 N at 1.26 Å, 1 Zn at 2.24 Å
O ×1; neighbours 1 N at 1.27 Å, 1 Zn at 2.07 Å
O ×1; neighbours 1 N at 1.24 Å, 1 Zn at 2.23 Å
O ×1; neighbours 1 N at 1.22 Å
O ×1; neighbours 1 N at 1.20 Å
O ×1; neighbours 1 N at 1.20 Å
O ×1; neighbours 1 N at 1.19 Å
O ×1; neighbours 1 N at 1.20 Å
Volume 339.7 Å³ per formula unit, formation energy -6 kcal/mol